Crystal structures (calculated, ±0.05 eV/atom)

### K2CoH4I4O14
Space group C2 (No. 5), 50 atoms in the conventional cell
Cell: a = 13.680 Å, b = 7.677 Å, c = 8.243 Å, β = 126.77 °
K ×2 at 0.5000 0.8429 0.0000; neighbours 8 O at 2.68–3.16 Å
K ×2 at 0.5000 0.3735 0.0000; neighbours 8 O at 2.74–2.84 Å
Co ×2 at 0.5000 0.9184 0.5000; neighbours 6 O at 2.03–2.17 Å
H ×4 at 0.4527 0.5841 0.3758; neighbours 1 O at 0.98 Å
H ×4 at 0.4544 0.2550 0.5353; neighbours 1 O at 0.99 Å
I ×4 at 0.7384 0.1016 0.4890; neighbours 3 O at 1.80–1.82 Å
I ×4 at 0.2783 0.0936 0.0403; neighbours 3 O at 1.80–1.83 Å
O ×2 at 0.5000 0.1861 0.5000; neighbours 2 H at 0.99 Å, 1 Co at 2.06 Å
O ×2 at 0.5000 0.6544 0.5000; neighbours 2 H at 0.98 Å, 1 Co at 2.03 Å
O ×4 at 0.8430 0.6032 0.9036; neighbours 1 I at 1.80 Å, 2 K at 2.68–2.74 Å
O ×4 at 0.8161 0.1145 0.7587; neighbours 1 I at 1.80 Å, 2 K at 2.71–2.78 Å
O ×4 at 0.6412 0.2929 0.4077; neighbours 1 I at 1.82 Å, 1 K at 2.76 Å
O ×4 at 0.6221 0.9386 0.4153; neighbours 1 I at 1.82 Å, 1 Co at 2.17 Å, 1 K at 2.86 Å
O ×4 at 0.6325 0.4939 0.8569; neighbours 1 I at 1.80 Å, 1 K at 2.84 Å
O ×4 at 0.3582 0.8982 0.1887; neighbours 1 I at 1.83 Å, 1 Co at 2.10 Å, 1 K at 3.16 Å
Volume 346.7 Å³ per formula unit, formation energy -0.914 eV/atom

### Cu11In9
Space group P2/m (No. 10), 20 atoms in the conventional cell
Cell: a = 7.288 Å, b = 4.316 Å, c = 10.372 Å, β = 90.34 °
In ×2 at 0.8055 0.0000 0.3562; neighbours 8 Cu at 2.58–2.98 Å, 3 In at 3.06–3.31 Å
In ×2 at 0.3042 0.5000 0.8394; neighbours 6 Cu at 2.63–2.89 Å, 5 In at 3.06–3.41 Å
In ×2 at 0.1136 0.0000 0.1234; neighbours 8 Cu at 2.64–2.88 Å, 3 In at 3.04–3.31 Å
In ×2 at 0.6396 0.5000 0.6115; neighbours 9 Cu at 2.62–2.88 Å, 2 In at 3.07–3.41 Å
In ×1 at 0.5000 0.0000 0.0000; neighbours 6 Cu at 2.60–2.77 Å, 6 In at 3.07–3.10 Å
Cu ×1 at 0.5000 0.0000 0.5000; neighbours 4 Cu at 2.61–2.75 Å, 6 In at 2.65–2.69 Å
Cu ×1 at 0.0000 0.5000 0.0000; neighbours 6 In at 2.64–2.78 Å, 4 Cu at 2.69–2.72 Å
Cu ×2 at 0.4676 0.0000 0.2493; neighbours 7 In at 2.60–2.88 Å, 4 Cu at 2.61–2.74 Å
Cu ×2 at 0.9724 0.5000 0.7383; neighbours 5 Cu at 2.48–2.72 Å, 6 In at 2.63–2.87 Å
Cu ×2 at 0.1569 0.0000 0.3878; neighbours 5 In at 2.58–2.76 Å, 7 Cu at 2.69–3.27 Å
Cu ×2 at 0.6701 0.5000 0.8824; neighbours 4 Cu at 2.67–2.74 Å, 7 In at 2.67–2.89 Å
Cu ×1 at 0.0000 0.5000 0.5000; neighbours 6 Cu at 2.48–2.71 Å, 6 In at 2.88–2.98 Å
Volume 326.3 Å³ per formula unit, formation energy -0.103 eV/atom

### Rb2KCrF6
Space group I4/m (No. 87), 100 atoms in the conventional cell
Cell: a = 13.629 Å, c = 8.827 Å
K ×2 at 0.5000 0.5000 0.0000; neighbours 6 F at 2.44–2.51 Å
K ×8 at 0.0875 0.7362 0.0000; neighbours 7 F at 2.47–2.83 Å
Rb ×4 at 0.0000 0.5000 0.2500; neighbours 12 F at 3.02–3.09 Å
Rb ×16 at 0.2879 0.6063 0.2259; neighbours 11 F at 2.76–3.27 Å
Cr ×2 at 0.5000 0.5000 0.5000; neighbours 6 F at 1.90 Å
Cr ×8 at 0.0948 0.6962 0.5000; neighbours 6 F at 1.88–1.92 Å
F ×8 at 0.3742 0.5624 0.5000; neighbours 1 Cr at 1.91 Å, 2 Rb at 2.76 Å, 2 K at 2.78–2.79 Å
F ×4 at 0.5000 0.5000 0.2845; neighbours 1 Cr at 1.90 Å, 1 K at 2.51 Å, 4 Rb at 3.27 Å
F ×8 at 0.0518 0.8284 0.5000; neighbours 1 Cr at 1.89 Å, 1 K at 2.44 Å, 4 Rb at 2.99–3.09 Å
F ×8 at 0.9608 0.6538 0.5000; neighbours 1 Cr at 1.92 Å, 1 K at 2.83 Å, 4 Rb at 2.85–3.09 Å
F ×8 at 0.1371 0.5646 0.5000; neighbours 1 Cr at 1.88 Å, 1 K at 2.47 Å, 4 Rb at 3.02–3.23 Å
F ×8 at 0.2278 0.7415 0.5000; neighbours 1 Cr at 1.91 Å, 1 K at 2.54 Å, 4 Rb at 2.89–3.15 Å
F ×16 at 0.0956 0.6992 0.2830; neighbours 1 Cr at 1.92 Å, 1 K at 2.55 Å, 4 Rb at 2.95–3.09 Å
Volume 164.0 Å³ per formula unit, formation energy -3.109 eV/atom

### YAl6Si18N30O2
Space group P1 (No. 1), 57 atoms in the conventional cell
Cell: a = 7.859 Å, b = 7.862 Å, c = 11.307 Å, α = 89.97 °, β = 89.58 °, γ = 60.38 °
Y ×1 at 0.6776 0.6690 0.1311; neighbours 9 N at 2.30–3.14 Å, 1 O at 2.57 Å
Al ×1 at 0.0889 0.1628 0.9949; neighbours 3 N at 1.81–1.86 Å, 1 O at 1.82 Å
Al ×1 at 0.0974 0.4864 0.1468; neighbours 3 N at 1.78–1.86 Å, 1 O at 1.83 Å
Al ×1 at 0.9159 0.2560 0.2522; neighbours 3 N at 1.77–1.88 Å, 1 O at 1.80 Å
Al ×1 at 0.9120 0.5728 0.4000; neighbours 4 N at 1.82–1.85 Å
Al ×1 at 0.8359 0.9142 0.7431; neighbours 4 N at 1.80–1.86 Å
Al ×1 at 0.8313 0.9140 0.2503; neighbours 4 N at 1.80–1.84 Å
Si ×1 at 0.0887 0.1608 0.4947; neighbours 3 N at 1.64–1.74 Å, 1 O at 1.81 Å
Si ×1 at 0.0891 0.4923 0.6447; neighbours 3 N at 1.68–1.72 Å, 1 O at 1.83 Å
Si ×1 at 0.4348 0.0826 0.6440; neighbours 4 N at 1.69–1.76 Å
Si ×1 at 0.4312 0.0848 0.1436; neighbours 4 N at 1.67–1.78 Å
Si ×1 at 0.1667 0.7384 0.9948; neighbours 4 N at 1.72–1.80 Å
Si ×1 at 0.1623 0.7497 0.5022; neighbours 4 N at 1.70–1.76 Å
Si ×1 at 0.2597 0.8354 0.7476; neighbours 4 N at 1.72–1.77 Å
Si ×1 at 0.2563 0.8257 0.2474; neighbours 4 N at 1.71–1.78 Å
Si ×1 at 0.4854 0.4314 0.6415; neighbours 4 N at 1.75–1.77 Å
Si ×1 at 0.4862 0.4218 0.1453; neighbours 4 N at 1.68–1.77 Å
Si ×1 at 0.7414 0.0808 0.9979; neighbours 4 N at 1.68–1.80 Å
Si ×1 at 0.7367 0.0942 0.4966; neighbours 4 N at 1.69–1.78 Å
Si ×1 at 0.5708 0.5093 0.8901; neighbours 4 N at 1.75–1.79 Å
Si ×1 at 0.5584 0.5252 0.3966; neighbours 4 N at 1.69–1.79 Å
Si ×1 at 0.5150 0.9232 0.8929; neighbours 4 N at 1.70–1.82 Å
Si ×1 at 0.5125 0.9204 0.4005; neighbours 4 N at 1.70–1.84 Å
Si ×1 at 0.9149 0.2519 0.7507; neighbours 3 N at 1.68–1.76 Å, 1 O at 1.76 Å
Si ×1 at 0.9269 0.5640 0.8861; neighbours 4 N at 1.68–1.81 Å
N ×1 at 0.0491 0.6142 0.5155; neighbours 2 Si at 1.69 Å, 1 Al at 1.83 Å
N ×1 at 0.0465 0.6059 0.9995; neighbours 2 Si at 1.72 Å, 1 Al at 1.86 Å, 1 Y at 3.06 Å
N ×1 at 0.3378 0.0455 0.5127; neighbours 3 Si at 1.72–1.76 Å
N ×1 at 0.3564 0.0273 0.0133; neighbours 2 Si at 1.73 Å, 1 Al at 1.84 Å, 1 Y at 3.02 Å
N ×1 at 0.9955 0.9880 0.0077; neighbours 2 Si at 1.75 Å, 1 Al at 1.86 Å
N ×1 at 0.0143 0.0050 0.7495; neighbours 2 Si at 1.70–1.72 Å, 1 Al at 1.86 Å
N ×1 at 0.9943 0.0023 0.4970; neighbours 3 Si at 1.74–1.78 Å
N ×1 at 0.3322 0.3328 0.6713; neighbours 3 Si at 1.72–1.75 Å
N ×1 at 0.3474 0.3198 0.1787; neighbours 2 Si at 1.67 Å, 1 Al at 1.78 Å
N ×1 at 0.3167 0.6823 0.6264; neighbours 3 Si at 1.73–1.76 Å
N ×1 at 0.3234 0.6726 0.1215; neighbours 3 Si at 1.76–1.80 Å, 1 Y at 2.77 Å
N ×1 at 0.3234 0.6855 0.8745; neighbours 3 Si at 1.74–1.77 Å
N ×1 at 0.3066 0.6892 0.3749; neighbours 3 Si at 1.72–1.77 Å
N ×1 at 0.6723 0.0168 0.6199; neighbours 2 Si at 1.69 Å, 1 Al at 1.80 Å
N ×1 at 0.6762 0.9903 0.1181; neighbours 2 Si at 1.71 Å, 1 Al at 1.84 Å, 1 Y at 2.52 Å
N ×1 at 0.6067 0.3513 0.5057; neighbours 3 Si at 1.74–1.76 Å
N ×1 at 0.6167 0.3440 0.0094; neighbours 3 Si at 1.77–1.80 Å, 1 Y at 3.14 Å
N ×1 at 0.6432 0.4212 0.2525; neighbours 2 Si at 1.73–1.79 Å, 1 Al at 1.88 Å, 1 Y at 2.50 Å
N ×1 at 0.6579 0.3911 0.7537; neighbours 3 Si at 1.75–1.77 Å
N ×1 at 0.3989 0.9520 0.7583; neighbours 3 Si at 1.74–1.76 Å
N ×1 at 0.4075 0.9350 0.2537; neighbours 3 Si at 1.78–1.84 Å, 1 Y at 2.52 Å
N ×1 at 0.6702 0.6645 0.9236; neighbours 3 Si at 1.79–1.82 Å, 1 Y at 2.35 Å
N ×1 at 0.6471 0.6768 0.4282; neighbours 2 Si at 1.69 Å, 1 Al at 1.85 Å
N ×1 at 0.9927 0.3233 0.8690; neighbours 2 Si at 1.68–1.71 Å, 1 Al at 1.81 Å
N ×1 at 0.0020 0.3115 0.3830; neighbours 1 Si at 1.64 Å, 2 Al at 1.77–1.82 Å
N ×1 at 0.6791 0.0028 0.8763; neighbours 2 Si at 1.68–1.70 Å, 1 Al at 1.84 Å
N ×1 at 0.6685 0.0120 0.3781; neighbours 2 Si at 1.69–1.72 Å, 1 Al at 1.82 Å
N ×1 at 0.9549 0.6459 0.7539; neighbours 2 Si at 1.68 Å, 1 Al at 1.84 Å
N ×1 at 0.9217 0.6543 0.2492; neighbours 3 Al at 1.78–1.84 Å, 1 Y at 2.30 Å
N ×1 at 0.0145 0.9930 0.2312; neighbours 1 Si at 1.71 Å, 2 Al at 1.83 Å
O ×1 at 0.0088 0.3118 0.6261; neighbours 3 Si at 1.76–1.83 Å
O ×1 at 0.9880 0.3316 0.1192; neighbours 3 Al at 1.80–1.83 Å, 1 Y at 2.57 Å
Volume 607.3 Å³ per formula unit, formation energy -1.364 eV/atom

### LiFe3O2F6
Space group Pmn2_1 (No. 31), 24 atoms in the conventional cell
Cell: a = 3.797 Å, b = 9.281 Å, c = 8.528 Å
Li ×2 at 0.5000 0.0530 0.8607; neighbours 4 F at 1.91–2.03 Å
Fe ×2 at 0.5000 0.7362 0.5559; neighbours 3 F at 1.89–2.04 Å, 3 O at 1.93–2.13 Å
Fe ×2 at 0.0000 0.5474 0.7275; neighbours 3 F at 1.90–2.31 Å, 3 O at 1.92–1.98 Å
Fe ×2 at 0.5000 0.7510 0.9248; neighbours 5 F at 1.83–2.00 Å, 1 O at 2.00 Å
O ×2 at 0.0000 0.7034 0.5801; neighbours 3 Fe at 1.92–1.93 Å
O ×2 at 0.5000 0.6002 0.7565; neighbours 4 Fe at 1.98–2.13 Å
F ×2 at 0.0000 0.0784 0.5328; neighbours 1 Fe at 1.83 Å, 1 Li at 1.91 Å
F ×2 at 0.0000 0.3781 0.6017; neighbours 2 Fe at 1.90–1.93 Å
F ×2 at 0.5000 0.8796 0.7371; neighbours 1 Li at 1.92 Å, 2 Fe at 2.00–2.04 Å
F ×2 at 0.0000 0.4306 0.9128; neighbours 2 Fe at 1.92–1.97 Å
F ×2 at 0.0000 0.7263 0.9152; neighbours 3 Fe at 1.91–2.31 Å
F ×2 at 0.0000 0.1243 0.8948; neighbours 1 Fe at 1.89 Å, 2 Li at 2.03 Å
Volume 150.3 Å³ per formula unit, formation energy -2.358 eV/atom

### Li2CeP2
Space group P-3m1 (No. 164), 5 atoms in the conventional cell
Cell: a = 4.108 Å, c = 6.599 Å
Li ×2 at 0.6667 0.3333 0.3782; neighbours 4 P at 2.56 Å, 3 Li at 2.86 Å, 3 Ce at 3.44 Å
Ce ×1 at 0.0000 0.0000 0.0000; neighbours 6 P at 2.82 Å, 6 Li at 3.44 Å, 6 Ce at 4.11 Å
P ×2 at 0.6667 0.3333 0.7675; neighbours 4 Li at 2.56 Å, 3 Ce at 2.82 Å
Volume 96.4 Å³ per formula unit, formation energy -1.083 eV/atom

### RbPtO3
Space group R3m (No. 160), 15 atoms in the conventional cell
Cell: a = 5.638 Å, c = 7.021 Å
Rb ×3 at 0.0000 0.0000 0.9996; neighbours 12 O at 2.74–2.96 Å
Pt ×3 at 0.0000 0.0000 0.5297; neighbours 6 O at 1.95–2.10 Å
O ×9 at 0.1563 0.8437 0.3235; neighbours 2 Pt at 1.95–2.10 Å, 4 Rb at 2.74–2.96 Å
Volume 64.4 Å³ per formula unit, formation energy -0.534 eV/atom

### MgMn12O17F7
Space group P1 (No. 1), 37 atoms in the conventional cell
Cell: a = 4.668 Å, b = 5.621 Å, c = 14.684 Å, α = 90.27 °, β = 93.85 °, γ = 91.83 °
Mg ×1 at 0.5001 0.0806 0.2508; neighbours 2 F at 1.88–2.04 Å, 4 O at 1.91–2.02 Å
Mn ×1 at 0.9819 0.8000 0.4183; neighbours 4 O at 1.97–2.41 Å, 2 F at 2.03–2.24 Å
Mn ×1 at 0.9862 0.3556 0.2433; neighbours 5 O at 1.82–2.14 Å, 1 F at 2.49 Å, 2 Mn at 2.71–2.74 Å
Mn ×1 at 0.9807 0.8570 0.0794; neighbours 4 O at 1.98–2.36 Å, 2 F at 2.09–2.28 Å
Mn ×1 at 0.9755 0.8353 0.7401; neighbours 4 O at 1.82–2.11 Å, 2 F at 1.91–2.19 Å
Mn ×1 at 0.9546 0.1705 0.5825; neighbours 4 O at 1.82–2.04 Å, 2 F at 1.97–2.30 Å
Mn ×1 at 0.0043 0.1626 0.9034; neighbours 3 O at 1.86–1.98 Å, 3 F at 2.08–2.15 Å
Mn ×1 at 0.5246 0.6619 0.9133; neighbours 4 O at 1.90–1.97 Å, 2 F at 2.08–2.24 Å
Mn ×1 at 0.4847 0.6296 0.5909; neighbours 5 O at 1.82–1.96 Å, 1 F at 1.97 Å, 1 Mn at 2.82 Å
Mn ×1 at 0.5027 0.6048 0.2575; neighbours 5 O at 1.73–1.94 Å, 1 F at 1.93 Å, 2 Mn at 2.71–2.74 Å
Mn ×1 at 0.5368 0.3814 0.0830; neighbours 4 O at 1.80–2.02 Å, 2 F at 1.87–1.98 Å
Mn ×1 at 0.4766 0.3463 0.4316; neighbours 5 O at 1.78–2.11 Å, 1 F at 2.05 Å
Mn ×1 at 0.5099 0.3716 0.7550; neighbours 5 O at 1.81–1.95 Å, 1 F at 2.04 Å, 1 Mn at 2.82 Å
O ×1 at 0.7087 0.8331 0.3110; neighbours 2 Mn at 1.73–1.97 Å, 1 Mg at 1.91 Å
O ×1 at 0.7606 0.8736 0.6335; neighbours 3 Mn at 1.82–2.04 Å
O ×1 at 0.7874 0.9122 0.9572; neighbours 3 Mn at 1.91–1.98 Å
O ×1 at 0.7813 0.1486 0.1550; neighbours 3 Mn at 1.92–2.24 Å, 1 Mg at 2.02 Å
O ×1 at 0.7333 0.1306 0.4767; neighbours 3 Mn at 1.82–2.41 Å
O ×1 at 0.7757 0.1302 0.7948; neighbours 3 Mn at 1.86–2.11 Å
O ×1 at 0.6682 0.6002 0.4802; neighbours 3 Mn at 1.78–2.08 Å
O ×1 at 0.7525 0.5995 0.1579; neighbours 4 Mn at 1.87–2.15 Å
O ×1 at 0.6835 0.3604 0.3193; neighbours 3 Mn at 1.85–1.97 Å, 1 Mg at 2.00 Å
O ×1 at 0.6986 0.3997 0.6455; neighbours 3 Mn at 1.82–2.04 Å
O ×1 at 0.7351 0.6060 0.8097; neighbours 3 Mn at 1.81–2.01 Å
O ×1 at 0.3453 0.6193 0.0272; neighbours 3 Mn at 1.80–2.36 Å
O ×1 at 0.3132 0.3529 0.1822; neighbours 3 Mn at 1.82–1.94 Å, 1 Mg at 2.02 Å
O ×1 at 0.2190 0.5473 0.3392; neighbours 4 Mn at 1.87–2.20 Å
O ×1 at 0.2396 0.3871 0.5249; neighbours 3 Mn at 1.84–2.01 Å
O ×1 at 0.3058 0.3830 0.8603; neighbours 3 Mn at 1.87–1.98 Å
O ×1 at 0.2749 0.6114 0.6930; neighbours 3 Mn at 1.85–2.06 Å
F ×1 at 0.7956 0.3988 0.9913; neighbours 3 Mn at 1.87–2.24 Å
F ×1 at 0.2639 0.8354 0.1954; neighbours 1 Mg at 1.88 Å, 2 Mn at 1.93–2.09 Å
F ×1 at 0.2362 0.8719 0.5337; neighbours 3 Mn at 1.97–2.30 Å
F ×1 at 0.2397 0.0933 0.3565; neighbours 1 Mg at 2.04 Å, 3 Mn at 2.05–2.49 Å
F ×1 at 0.2758 0.1390 0.0211; neighbours 3 Mn at 1.98–2.28 Å
F ×1 at 0.2318 0.8820 0.8461; neighbours 3 Mn at 1.91–2.13 Å
F ×1 at 0.2280 0.1347 0.6891; neighbours 3 Mn at 1.97–2.19 Å
Volume 384.2 Å³ per formula unit, formation energy -2.140 eV/atom